Crystal structure (calculated, from a machine-learned potential, ±0.03 eV/atom)

BiBr3
Space group P2_1/c (No. 14), 16 atoms in the conventional cell
Cell: a = 6.746 Å, b = 12.227 Å, c = 7.086 Å, β = 110.61 °
Bi ×4 at 0.4999 0.6666 0.9988; neighbours 6 Br at 2.86 Å
Br ×4 at 0.2408 0.8314 0.7431; neighbours 2 Bi at 2.86 Å
Br ×4 at 0.2344 0.4995 0.7536; neighbours 2 Bi at 2.86 Å
Br ×4 at 0.7575 0.6676 0.7527; neighbours 2 Bi at 2.86 Å
Volume 136.8 Å³ per formula unit, formation energy -0.668 eV/atom